## Relaxed crystal structures (calculated, machine-learned potential, ±0.03 eV/atom)

Mn5O3F5
Space group P1 (No. 1), 13 atoms in the conventional cell
Cell: a = 5.833 Å, b = 5.910 Å, c = 6.042 Å, α = 110.83 °, β = 102.41 °, γ = 113.30 °
Mn ×1 at 0.8751 0.2451 0.6249; neighbours 4 F at 2.12–2.21 Å, 2 O at 2.13 Å
Mn ×1 at 0.7345 0.5228 0.2133; neighbours 2 O at 2.02–2.07 Å, 3 F at 2.05–2.52 Å
Mn ×1 at 0.3578 0.7674 0.6143; neighbours 3 O at 2.09–2.14 Å, 3 F at 2.13–2.37 Å
Mn ×1 at 0.3625 0.7369 0.1244; neighbours 3 O at 1.88 Å, 3 F at 2.01–2.27 Å, 1 Mn at 2.75 Å
Mn ×1 at 0.0651 0.9936 0.0800; neighbours 4 F at 2.04–2.48 Å, 2 O at 2.09–2.21 Å, 1 Mn at 2.75 Å
O ×1 at 0.6238 0.7961 0.4167; neighbours 4 Mn at 1.88–2.14 Å
O ×1 at 0.1255 0.6960 0.8276; neighbours 4 Mn at 1.88–2.14 Å
O ×1 at 0.1313 0.7708 0.2910; neighbours 4 Mn at 1.88–2.21 Å
F ×1 at 0.6448 0.2104 0.8528; neighbours 3 Mn at 2.08–2.13 Å
F ×1 at 0.5674 0.2144 0.3105; neighbours 4 Mn at 2.05–2.48 Å
F ×1 at 0.6269 0.7505 0.9562; neighbours 4 Mn at 2.01–2.52 Å
F ×1 at 0.1846 0.2783 0.9349; neighbours 3 Mn at 2.11–2.19 Å
F ×1 at 0.1010 0.3073 0.3982; neighbours 3 Mn at 2.04–2.18 Å
Volume 162.7 Å³ per formula unit, formation energy -2.513 eV/atom

---

Mn3OF5
Space group C2/m (No. 12), 36 atoms in the conventional cell
Cell: a = 9.324 Å, b = 6.863 Å, c = 7.158 Å, β = 109.76 °
Mn ×4 at 0.8366 0.5000 0.8349; neighbours 6 F at 2.03–2.12 Å
Mn ×2 at 0.0000 0.0000 0.0000; neighbours 2 O at 1.90 Å, 4 F at 2.03 Å
Mn ×4 at 0.8108 0.5000 0.3539; neighbours 5 F at 2.08–2.17 Å, 1 O at 2.10 Å
Mn ×2 at 0.5000 0.5000 0.5000; neighbours 2 O at 1.90 Å, 4 F at 2.06 Å
O ×4 at 0.4273 0.5000 0.7176; neighbours 3 Mn at 1.90–2.10 Å
F ×4 at 0.0000 0.2969 0.0000; neighbours 3 Mn at 2.04–2.11 Å
F ×8 at 0.8278 0.8095 0.3538; neighbours 3 Mn at 2.06–2.13 Å
F ×4 at 0.0429 0.5000 0.3536; neighbours 3 Mn at 2.03–2.17 Å
F ×4 at 0.7261 0.5000 0.0374; neighbours 3 Mn at 2.03–2.13 Å
Volume 107.8 Å³ per formula unit, formation energy -2.737 eV/atom

---

Mn2OF3
Space group C2/m (No. 12), 24 atoms in the conventional cell
Cell: a = 9.661 Å, b = 6.121 Å, c = 4.813 Å, β = 91.26 °
Mn ×4 at 0.7500 0.7500 0.0000; neighbours 2 O at 1.91 Å, 4 F at 2.02–2.05 Å
Mn ×2 at 0.5000 0.0000 0.5000; neighbours 4 F at 2.09 Å, 2 O at 2.24 Å
Mn ×2 at 0.0000 0.0000 0.5000; neighbours 6 F at 2.01–2.09 Å
O ×4 at 0.3336 0.0000 0.1697; neighbours 3 Mn at 1.91–2.24 Å
F ×8 at 0.6036 0.2501 0.2942; neighbours 3 Mn at 2.02–2.09 Å
F ×4 at 0.8535 0.0000 0.1983; neighbours 3 Mn at 2.01–2.05 Å
Volume 71.1 Å³ per formula unit, formation energy -2.596 eV/atom